Li6Cr2O7 polymorphs (calculated, from a machine-learned potential, ±10 kJ/mol)

A) C2/c, 126.6 Å³ per formula unit, energy above the lowest 0.0 kJ/mol; a = 9.722 Å, b = 5.624 Å, c = 9.440 Å, β = 101.2 °
   Li (0.571, 0.097, 0.616): 5 O at 1.92–2.08 Å
   Li (0.567, 0.646, 0.602): 5 O at 1.98–2.04 Å
   Li (0.203, 0.874, 0.882): 5 O at 1.93–2.06 Å
   Cr (0.686, 0.881, 0.871): 6 O at 1.79–2.00 Å
   O (0.624, 0.113, 0.972): 1 Cr at 1.79 Å, 5 Li at 1.92–1.98 Å
   O (0.137, 0.864, 0.506): 2 Cr at 1.88–2.00 Å, 4 Li at 2.00–2.06 Å
   O (0.246, 0.121, 0.751): 4 Li at 1.96–2.02 Å, 2 Cr at 1.97–2.00 Å
   O (0.500, 0.851, 0.750): 2 Cr at 1.95 Å, 4 Li at 2.02–2.08 Å

B) P2_1/c, 126.7 Å³ per formula unit, energy above the lowest 1.1 kJ/mol; a = 4.955 Å, b = 5.685 Å, c = 9.612 Å, β = 110.6 °
   Li (0.267, 0.276, 0.634): 5 O at 1.94–2.04 Å
   Li (0.264, 0.724, 0.633): 5 O at 1.94–1.99 Å
   Li (0.697, 1.000, 0.631): 5 O at 1.93–2.13 Å
   Cr (0.758, 0.501, 0.634): 6 O at 1.79–2.04 Å
   O (0.000, 0.500, 0.500): 4 Li at 1.94 Å, 2 Cr at 2.04 Å
   O (0.513, 0.274, 0.503): 2 Cr at 1.91–1.98 Å, 4 Li at 1.99–2.06 Å
   O (0.552, 0.500, 0.753): 1 Cr at 1.79 Å, 5 Li at 1.93–1.96 Å
   O (0.993, 0.750, 0.742): 2 Cr at 1.89–1.99 Å, 4 Li at 1.99–2.13 Å

C) P2/c, 153.1 Å³ per formula unit, energy above the lowest 41.9 kJ/mol; a = 7.786 Å, b = 4.934 Å, c = 8.868 Å, β = 116.0 °
   Li (0.337, 0.200, 0.625): 4 O at 1.94–2.00 Å
   Li (0.582, 0.804, 0.636): 5 O at 2.02–2.28 Å
   Li (0.069, 0.811, 0.666): 4 O at 1.90–2.02 Å
   Cr (0.781, 0.315, 0.592): 4 O at 1.74–1.84 Å
   O (0.278, 0.804, 0.611): 1 Cr at 1.75 Å, 4 Li at 1.90–2.28 Å
   O (0.591, 0.223, 0.634): 1 Cr at 1.74 Å, 4 Li at 1.95–2.18 Å
   O (0.814, 0.668, 0.601): 1 Cr at 1.76 Å, 4 Li at 1.94–2.07 Å
   O (0.000, 0.155, 0.750): 2 Cr at 1.84 Å, 2 Li at 2.02 Å


Crystal structures (±3 kJ/mol per atom)

### Li4Cr3Nb2V3O16
Space group P1 (No. 1), 28 atoms in the conventional cell
Cell: a = 5.854 Å, b = 5.854 Å, c = 9.523 Å, α = 89.47 °, β = 89.32 °, γ = 60.00 °
Li ×1 at 0.3309 0.3351 0.0976; neighbours 4 O at 1.94–1.97 Å
Li ×1 at 0.0008 0.9967 0.0083; neighbours 4 O at 1.77–1.96 Å
Li ×1 at 0.0021 0.9967 0.5087; neighbours 4 O at 1.76–1.96 Å
Li ×1 at 0.6644 0.6686 0.6004; neighbours 4 O at 1.95–1.98 Å
Nb ×1 at 0.3318 0.3299 0.5079; neighbours 6 O at 1.93–2.10 Å
Nb ×1 at 0.6641 0.6639 0.0063; neighbours 6 O at 1.92–2.10 Å
V ×1 at 0.6560 0.1760 0.7826; neighbours 6 O at 1.93–2.11 Å
V ×1 at 0.8236 0.8325 0.2840; neighbours 6 O at 1.94–2.11 Å, 1 V at 2.83 Å
V ×1 at 0.8324 0.3442 0.2829; neighbours 6 O at 1.94–2.10 Å, 1 V at 2.83 Å
Cr ×1 at 0.1688 0.6593 0.7853; neighbours 6 O at 1.94–2.06 Å
Cr ×1 at 0.1711 0.1700 0.7848; neighbours 6 O at 1.94–2.05 Å
Cr ×1 at 0.3406 0.8278 0.2853; neighbours 6 O at 1.94–2.05 Å
O ×1 at 0.1643 0.6669 0.4061; neighbours 1 Li at 1.94 Å, 1 Nb at 1.96 Å, 1 Cr at 2.05 Å, 1 V at 2.09 Å
O ×1 at 0.0367 0.4834 0.6605; neighbours 1 Li at 1.98 Å, 2 Cr at 1.98 Å, 1 Nb at 2.08 Å
O ×1 at 0.3334 0.3308 0.8937; neighbours 1 V at 1.94 Å, 1 Li at 1.94 Å, 2 Cr at 1.95 Å
O ×1 at 0.0002 0.0013 0.6933; neighbours 1 Li at 1.76 Å, 1 V at 1.93 Å, 2 Cr at 1.94 Å
O ×1 at 0.9999 0.0011 0.1936; neighbours 1 Li at 1.77 Å, 2 V at 1.94 Å, 1 Cr at 1.94 Å
O ×1 at 0.1733 0.1619 0.4065; neighbours 1 Nb at 1.93 Å, 1 Li at 1.95 Å, 1 Cr at 2.05 Å, 1 V at 2.10 Å
O ×1 at 0.4787 0.4838 0.6583; neighbours 1 Li at 1.95 Å, 1 V at 1.96 Å, 1 Cr at 1.98 Å, 1 Nb at 2.10 Å
O ×1 at 0.4750 0.0384 0.6554; neighbours 1 Li at 1.95 Å, 1 Cr at 1.97 Å, 1 V at 2.04 Å, 1 Nb at 2.04 Å
O ×1 at 0.3322 0.8332 0.9041; neighbours 1 Li at 1.94 Å, 1 Nb at 1.95 Å, 2 Cr at 2.05 Å
O ×1 at 0.6647 0.1736 0.4092; neighbours 1 Nb at 1.93 Å, 1 Li at 1.96 Å, 2 V at 2.08–2.11 Å
O ×1 at 0.5182 0.9634 0.1587; neighbours 1 V at 1.97 Å, 1 Li at 1.97 Å, 1 Cr at 1.99 Å, 1 Nb at 2.10 Å
O ×1 at 0.5102 0.5269 0.1557; neighbours 1 Li at 1.97 Å, 1 Cr at 1.97 Å, 1 Nb at 2.04 Å, 1 V at 2.04 Å
O ×1 at 0.6665 0.6641 0.3948; neighbours 2 V at 1.94 Å, 1 Li at 1.96 Å, 1 Cr at 1.96 Å
O ×1 at 0.8320 0.8345 0.9068; neighbours 1 Li at 1.95 Å, 1 Nb at 1.95 Å, 1 Cr at 2.06 Å, 1 V at 2.09 Å
O ×1 at 0.9616 0.5156 0.1543; neighbours 1 Li at 1.94 Å, 2 V at 1.95–2.04 Å, 1 Nb at 2.07 Å
O ×1 at 0.8371 0.3351 0.9076; neighbours 1 Nb at 1.92 Å, 1 Li at 1.96 Å, 1 Cr at 2.05 Å, 1 V at 2.11 Å
Volume 282.6 Å³ per formula unit, formation energy −6951 kJ/mol

### Li4CrNbW2O12
Space group P1 (No. 1), 20 atoms in the conventional cell
Cell: a = 5.051 Å, b = 5.380 Å, c = 7.378 Å, α = 94.63 °, β = 90.04 °, γ = 90.21 °
Li ×1 at 0.0054 0.3993 0.2777; neighbours 6 O at 1.96–2.35 Å
Li ×1 at 0.4960 0.9413 0.8003; neighbours 6 O at 1.96–2.42 Å
Li ×1 at 0.9961 0.4124 0.8053; neighbours 6 O at 1.99–2.26 Å
Li ×1 at 0.5020 0.0537 0.2085; neighbours 5 O at 1.93–2.41 Å
Nb ×1 at 0.5015 0.4718 0.5194; neighbours 6 O at 1.84–2.15 Å
Cr ×1 at 0.0008 0.0013 0.9966; neighbours 6 O at 1.96–2.03 Å
W ×1 at 0.9915 0.9661 0.4969; neighbours 6 O at 1.80–2.11 Å
W ×1 at 0.5107 0.5115 0.0180; neighbours 6 O at 1.83–2.10 Å
O ×1 at 0.3078 0.1911 0.4284; neighbours 1 Nb at 1.87 Å, 2 Li at 1.99–2.24 Å, 1 W at 2.09 Å
O ×1 at 0.1178 0.0119 0.7346; neighbours 1 W at 1.86 Å, 2 Li at 2.02–2.26 Å, 1 Cr at 2.03 Å
O ×1 at 0.3164 0.8085 0.0492; neighbours 1 W at 1.88 Å, 2 Li at 1.93–2.22 Å, 1 Cr at 1.96 Å
O ×1 at 0.1773 0.6887 0.4294; neighbours 1 W at 1.80 Å, 1 Li at 2.03 Å, 1 Nb at 2.15 Å
O ×1 at 0.7969 0.6932 0.9326; neighbours 1 W at 1.88 Å, 1 Cr at 1.97 Å, 2 Li at 1.99–2.30 Å
O ×1 at 0.3663 0.5084 0.7512; neighbours 1 Nb at 1.84 Å, 2 Li at 1.99–2.42 Å, 1 W at 2.10 Å
O ×1 at 0.6301 0.5080 0.2517; neighbours 1 W at 1.83 Å, 1 Li at 2.00 Å, 1 Nb at 2.10 Å
O ×1 at 0.2050 0.3133 0.0541; neighbours 1 W at 1.90 Å, 3 Li at 1.96–2.40 Å, 1 Cr at 1.98 Å
O ×1 at 0.8229 0.3204 0.5599; neighbours 1 Nb at 1.85 Å, 2 Li at 2.03–2.35 Å, 1 W at 2.11 Å
O ×1 at 0.6916 0.2082 0.9398; neighbours 1 W at 1.92 Å, 3 Li at 1.96–2.41 Å, 1 Cr at 1.99 Å
O ×1 at 0.8843 0.0221 0.2564; neighbours 1 W at 1.90 Å, 2 Li at 1.97–2.11 Å, 1 Cr at 2.00 Å
O ×1 at 0.6796 0.8263 0.5610; neighbours 1 W at 1.82 Å, 1 Li at 2.05 Å, 1 Nb at 2.11 Å
Volume 199.8 Å³ per formula unit, formation energy −4713 kJ/mol

### Li2NiCr3O8
Space group R-3m (No. 166), 42 atoms in the conventional cell
Cell: a = 5.758 Å, c = 13.986 Å
Li ×6 at 0.6667 0.3333 0.4617; neighbours 4 O at 1.87–1.95 Å
Cr ×9 at 0.3333 0.1667 0.6667; neighbours 6 O at 1.94 Å
Ni ×3 at 0.6667 0.3333 0.8333; neighbours 6 O at 1.90 Å
O ×6 at 0.6667 0.3333 0.5956; neighbours 1 Li at 1.87 Å, 3 Cr at 1.94 Å
O ×18 at 0.5178 0.4822 0.7482; neighbours 1 Ni at 1.90 Å, 2 Cr at 1.95 Å, 1 Li at 1.95 Å
Volume 133.8 Å³ per formula unit, formation energy −2719 kJ/mol
Same arrangement of atoms: Cu2FeTi3S8, Mg2Al3WS8, Mg2V3MoS8, CoCu2Ti3S8

### Li4NiCr3O8
Space group C2/m (No. 12), 64 atoms in the conventional cell
Cell: a = 10.081 Å, b = 5.764 Å, c = 9.989 Å, β = 109.31 °
Li ×4 at 0.2542 0.0000 0.7637; neighbours 6 O at 1.97–2.26 Å
Li ×4 at 0.2500 0.7500 0.0000; neighbours 6 O at 2.11–2.14 Å
Li ×4 at 0.2500 0.2500 0.5000; neighbours 6 O at 2.10 Å
Li ×4 at 0.2550 0.5000 0.7567; neighbours 6 O at 2.07–2.17 Å
Cr ×2 at 0.5000 0.5000 0.5000; neighbours 6 O at 1.97 Å
Cr ×8 at 0.0002 0.7502 0.7503; neighbours 6 O at 1.96–2.00 Å
Cr ×2 at 0.0000 0.5000 0.0000; neighbours 6 O at 1.98 Å
Ni ×2 at 0.0000 0.5000 0.5000; neighbours 6 O at 1.92 Å
Ni ×2 at 0.0000 0.0000 0.0000; neighbours 6 O at 2.05 Å
O ×4 at 0.3868 0.5000 0.6278; neighbours 3 Cr at 1.97 Å, 3 Li at 2.11–2.13 Å
O ×4 at 0.3859 0.0000 0.1294; neighbours 3 Cr at 1.98 Å, 3 Li at 2.09–2.11 Å
O ×8 at 0.3845 0.2420 0.8734; neighbours 2 Cr at 1.96–1.98 Å, 3 Li at 1.98–2.14 Å, 1 Ni at 2.05 Å
O ×8 at 0.3899 0.7559 0.3836; neighbours 1 Ni at 1.93 Å, 2 Cr at 1.98–2.00 Å, 3 Li at 2.10–2.24 Å
O ×4 at 0.3900 0.0000 0.6239; neighbours 1 Ni at 1.92 Å, 2 Cr at 2.00 Å, 3 Li at 2.11–2.26 Å
O ×4 at 0.3844 0.5000 0.1360; neighbours 2 Cr at 1.96 Å, 3 Li at 1.97–2.13 Å, 1 Ni at 2.06 Å
Volume 137.0 Å³ per formula unit, formation energy −3395 kJ/mol


Li2Cr2O7 polymorphs (±7 meV/atom)

a) P2_1/c, 125.1 Å³ per formula unit, energy above the lowest 0 meV/atom; a = 6.536 Å, b = 8.266 Å, c = 9.400 Å, β = 99.9 °
   Li: 6 O at 2.06–2.34 Å
   Cr: 4 O at 1.60–1.80 Å
   O: 1 to 2 Cr at 1.60–1.80 Å, 1 to 2 Li at 2.06–2.34 Å
b) C2/c, 142.1 Å³ per formula unit, energy above the lowest 23 meV/atom; a = 13.365 Å, b = 8.232 Å, c = 5.208 Å, β = 97.1 °
   Li: 5 O at 1.98–2.16 Å
   Cr: 4 O at 1.60–1.76 Å
   O: 1 to 2 Cr at 1.60–1.76 Å, 0 to 2 Li at 1.98–2.16 Å
c) C2/c, 142.2 Å³ per formula unit, energy above the lowest 7 meV/atom; a = 7.461 Å, b = 8.202 Å, c = 10.003 Å, β = 111.7 °
   Li: 5 O at 1.97–2.14 Å
   Cr: 4 O at 1.61–1.77 Å
   O: 1 to 2 Cr at 1.61–1.77 Å, 0 to 2 Li at 1.97–2.14 Å


Li3Cr5O8 polymorphs (±2 kcal/mol)

A) C2/m, 144.4 Å³ per formula unit, energy above the lowest 0.4 kcal/mol
   Li: 6 O at 2.10–2.29 Å
   Cr: 6 O at 2.00–2.28 Å
   O: 3 to 4 Cr at 2.00–2.28 Å, 2 to 3 Li at 2.10–2.29 Å
B) P-1, 144.9 Å³ per formula unit, energy above the lowest 0.0 kcal/mol
   Li: 6 O at 2.08–2.29 Å
   Cr: 6 O at 1.99–2.29 Å
   O: 3 to 4 Cr at 1.99–2.29 Å, 2 to 3 Li at 2.08–2.29 Å